## Crystal structures of Ni3As2O8 (computed, from a machine-learned potential, ±7 meV/atom)

A) P2_1/c, 138.3 Å³ per formula unit, relative energy 3 meV/atom; a = 5.745 Å, b = 9.512 Å, c = 10.139 Å, β = 93.0 °
   Ni: 6 O at 1.97–2.20 Å
   As: 4 O at 1.67–1.73 Å
   O: 1 As at 1.67–1.73 Å, 2 to 3 Ni at 1.97–2.20 Å
B) Cmce, 134.3 Å³ per formula unit, relative energy 0 meV/atom; a = 5.899 Å, b = 11.204 Å, c = 8.126 Å
   Ni: 6 O at 2.00–2.11 Å
   As: 4 O at 1.68–1.74 Å
   O: 1 As at 1.68–1.74 Å, 2 to 3 Ni at 2.00–2.11 Å

* * *

## Crystal structures of Ni3Cl4 (±1.1 kcal/mol)

A) C2/m, 131.6 Å³ per formula unit, energy above the lowest 0.0 kcal/mol
   Ni: 4 to 6 Cl at 2.32–2.43 Å
   Cl: 3 to 4 Ni at 2.32–2.43 Å
B) P1, 130.1 Å³ per formula unit, energy above the lowest 1.3 kcal/mol
   Ni: 4 to 6 Cl at 2.30–2.54 Å
   Cl: 3 to 4 Ni at 2.30–2.54 Å

* * *

## Crystal structures of Ni3Cu (±0.6 kcal/mol)

1) R3m, 43.5 Å³ per formula unit, energy above the lowest 0.0 kcal/mol; a = 2.480 Å, c = 24.499 Å
   Cu (0.667, 0.333, 0.583): 6 Cu at 2.48 Å, 6 Ni at 2.52 Å
   Ni (0.667, 0.333, 0.335): 9 Ni at 2.46 Å, 3 Cu at 2.53 Å
   Ni (0.000, 0.000, 0.417): 12 Ni at 2.46–2.48 Å
   Ni (0.333, 0.667, 0.499): 9 Ni at 2.46–2.48 Å, 3 Cu at 2.52 Å
2) I4/mmm, 43.4 Å³ per formula unit, energy above the lowest 1.2 kcal/mol; a = 3.517 Å, c = 7.022 Å
   Cu (0.000, 0.000, 0.000): 12 Ni at 2.48 Å
   Ni (0.500, 0.000, 0.750): 4 Cu at 2.48 Å, 8 Ni at 2.48 Å
   Ni (0.000, 0.000, 0.500): 8 Ni at 2.48 Å, 4 Cu at 2.49 Å

* * *

## Crystal structures of Ni3Ga (±7 meV/atom)

1) P6_3/mmc, 44.9 Å³ per formula unit, relative energy 6 meV/atom
   Ga: 12 Ni at 2.51 Å
   Ni: 8 Ni at 2.49–2.56 Å, 4 Ga at 2.51 Å
2) Pm-3m, 44.9 Å³ per formula unit, relative energy 0 meV/atom
   Ga: 12 Ni at 2.51 Å
   Ni: 4 Ga at 2.51 Å, 8 Ni at 2.51 Å
3) I4/mmm, 44.9 Å³ per formula unit, relative energy 12 meV/atom
   Ga: 12 Ni at 2.49–2.58 Å
   Ni: 8 Ni at 2.49–2.58 Å, 4 Ga at 2.49 Å
   Ni: 8 Ni at 2.49 Å, 4 Ga at 2.58 Å